Relaxed crystal structures (calculated, from a machine-learned potential, ±0.03 eV/atom)

### MnF3
Space group Pnma (No. 62), 16 atoms in the conventional cell
Cell: a = 5.474 Å, b = 7.298 Å, c = 5.070 Å
Mn ×4 at 0.0000 0.5000 0.5000
F ×4 at 0.0097 0.7500 0.6049
F ×8 at 0.3145 0.4487 0.7130
Volume 50.6 Å³ per formula unit, formation energy -2.706 eV/atom

### MnF4
Space group P-1 (No. 2), 15 atoms in the conventional cell
Cell: a = 4.884 Å, b = 5.208 Å, c = 6.991 Å, α = 83.48 °, β = 89.54 °, γ = 88.25 °
Mn ×1 at 0.5000 0.5000 0.0000
Mn ×1 at 0.0000 0.0000 0.0000
Mn ×1 at 0.5000 0.5000 0.5000
F ×2 at 0.3619 0.2032 0.5645
F ×2 at 0.8295 0.6986 0.0739
F ×2 at 0.8625 0.0021 0.7717
F ×2 at 0.3661 0.4960 0.2479
F ×2 at 0.8006 0.3516 0.4353
F ×2 at 0.3076 0.8135 0.9267
Volume 58.9 Å³ per formula unit, formation energy -2.167 eV/atom

### MnF3
Space group C2/m (No. 12), 16 atoms in the conventional cell
Cell: a = 5.467 Å, b = 8.654 Å, c = 4.664 Å, β = 90.58 °
Mn ×4 at 0.0000 0.3302 0.0000
F ×8 at 0.1609 0.1868 0.2166
F ×4 at 0.1191 0.5000 0.2184
Volume 55.2 Å³ per formula unit, formation energy -2.600 eV/atom

* * *

Relaxed crystal structures (±3 kJ/mol per atom)

### Na5Mn3S4O16F4
Space group P-1 (No. 2), 32 atoms in the conventional cell
Cell: a = 6.595 Å, b = 6.638 Å, c = 8.907 Å, α = 94.50 °, β = 96.86 °, γ = 92.29 °
Na ×1 at 0.5000 0.0000 0.0000
Na ×2 at 0.9644 0.7367 0.0180
Na ×2 at 0.2612 0.4934 0.3384
Mn ×1 at 0.5000 0.5000 0.0000
Mn ×2 at 0.7287 0.8366 0.3577
S ×2 at 0.2228 0.9544 0.2966
S ×2 at 0.7479 0.3434 0.2821
O ×2 at 0.9335 0.3907 0.2172
O ×2 at 0.0407 0.8248 0.3135
O ×2 at 0.4017 0.8352 0.3369
O ×2 at 0.7650 0.8581 0.6014
O ×2 at 0.7530 0.1555 0.3545
O ×2 at 0.5709 0.3173 0.1561
O ×2 at 0.7012 0.5100 0.3909
O ×2 at 0.2103 0.0050 0.1379
F ×2 at 0.7410 0.4589 0.9193
F ×2 at 0.6614 0.7551 0.1207
Volume 385.5 Å³ per formula unit, formation energy -6733 kJ/mol

### Na12Mn3S6O24F8
Space group P1 (No. 1), 53 atoms in the conventional cell
Cell: a = 9.237 Å, b = 10.275 Å, c = 10.371 Å, α = 110.04 °, β = 108.60 °, γ = 105.35 °
Na ×1 at 0.8707 0.1528 0.4629
Na ×1 at 0.0695 0.8185 0.4530
Na ×1 at 0.6661 0.3087 0.5871
Na ×1 at 0.3374 0.6761 0.4116
Na ×1 at 0.7860 0.8795 0.1444
Na ×1 at 0.1166 0.1890 0.7409
Na ×1 at 0.1728 0.1640 0.3671
Na ×1 at 0.8149 0.8346 0.6034
Na ×1 at 0.8705 0.5379 0.0834
Na ×1 at 0.0989 0.4815 0.8874
Na ×1 at 0.7873 0.1615 0.8082
Na ×1 at 0.1912 0.8374 0.1616
Mn ×1 at 0.9890 0.4939 0.4866
Mn ×1 at 0.0106 0.0059 0.9841
Mn ×1 at 0.5099 0.5121 0.0754
S ×1 at 0.4896 0.2204 0.8500
S ×1 at 0.5867 0.8340 0.3046
S ×1 at 0.5610 0.8322 0.7927
S ×1 at 0.4465 0.1281 0.2036
S ×1 at 0.0762 0.3668 0.1832
S ×1 at 0.9068 0.6397 0.7857
O ×1 at 0.5257 0.9777 0.7524
O ×1 at 0.5537 0.0096 0.1928
O ×1 at 0.6494 0.6296 0.0517
O ×1 at 0.3089 0.4119 0.9477
O ×1 at 0.5815 0.2637 0.7678
O ×1 at 0.5698 0.9093 0.4431
O ×1 at 0.9935 0.3635 0.0316
O ×1 at 0.9668 0.6389 0.9382
O ×1 at 0.7315 0.9230 0.9262
O ×1 at 0.2832 0.0273 0.0646
O ×1 at 0.5710 0.7575 0.6486
O ×1 at 0.4203 0.1436 0.3418
O ×1 at 0.5776 0.3425 0.0161
O ×1 at 0.4827 0.6631 0.2373
O ×1 at 0.9915 0.9927 0.3945
O ×1 at 0.9521 0.9782 0.5215
O ×1 at 0.5640 0.1030 0.8990
O ×1 at 0.4501 0.8575 0.1656
O ×1 at 0.1105 0.3645 0.5010
O ×1 at 0.8621 0.6191 0.4693
O ×1 at 0.9541 0.3677 0.2510
O ×1 at 0.0254 0.6010 0.7228
O ×1 at 0.0808 0.2054 0.1447
O ×1 at 0.9523 0.8097 0.8226
F ×1 at 0.1763 0.6551 0.5314
F ×1 at 0.7948 0.3359 0.4400
F ×1 at 0.8902 0.2669 0.6927
F ×1 at 0.1304 0.7083 0.2717
F ×1 at 0.2004 0.3971 0.6612
F ×1 at 0.7925 0.5923 0.3091
F ×1 at 0.0225 0.9455 0.1337
F ×1 at 0.9764 0.0645 0.8314
Volume 795.3 Å³ per formula unit, formation energy -8441 kJ/mol

### Rb2NaMn3F12
Space group P-1 (No. 2), 36 atoms in the conventional cell
Cell: a = 7.058 Å, b = 7.446 Å, c = 10.056 Å, α = 89.96 °, β = 86.27 °, γ = 89.39 °
Rb ×2 at 0.5158 0.7465 0.6062
Rb ×2 at 0.0266 0.2652 0.1399
Na ×2 at 0.7076 0.2335 0.7448
Mn ×2 at 0.8147 0.7470 0.2145
Mn ×1 at 0.0000 0.5000 0.5000
Mn ×1 at 0.0000 0.0000 0.5000
Mn ×1 at 0.5000 0.0000 0.0000
Mn ×1 at 0.5000 0.5000 0.0000
F ×2 at 0.0453 0.7205 0.1261
F ×2 at 0.5924 0.7740 0.3130
F ×2 at 0.7682 0.4291 0.5685
F ×2 at 0.7499 0.0505 0.5401
F ×2 at 0.6273 0.9479 0.8403
F ×2 at 0.6156 0.5362 0.8352
F ×2 at 0.5871 0.2332 0.9822
F ×2 at 0.2728 0.4449 0.9223
F ×2 at 0.2483 0.0677 0.9028
F ×2 at 0.0482 0.0571 0.6756
F ×2 at 0.9427 0.7341 0.5645
F ×2 at 0.1237 0.4500 0.6786
Volume 263.7 Å³ per formula unit, formation energy -5081 kJ/mol

### Na2TlMnF6
Space group P1 (No. 1), 10 atoms in the conventional cell
Cell: a = 5.707 Å, b = 5.797 Å, c = 5.817 Å, α = 84.50 °, β = 61.25 °, γ = 70.55 °
Na ×1 at 0.4031 0.9337 0.2896
Na ×1 at 0.2889 0.3951 0.9433
Mn ×1 at 0.0540 0.9607 0.9498
Tl ×1 at 0.8620 0.5423 0.6093
F ×1 at 0.6760 0.1520 0.9595
F ×1 at 0.1887 0.7318 0.6685
F ×1 at 0.3968 0.7205 0.9972
F ×1 at 0.2513 0.1432 0.6980
F ×1 at 0.8641 0.7589 0.1766
F ×1 at 0.0150 0.1616 0.2082
Volume 158.6 Å³ per formula unit, formation energy -2540 kJ/mol

### Na2MnVF7
Space group P3_2 (No. 145), 66 atoms in the conventional cell
Cell: a = 7.443 Å, c = 17.725 Å
Na ×3 at 0.0620 0.2129 0.3308
Na ×3 at 0.1251 0.4326 0.6599
Na ×3 at 0.5726 0.4419 0.6795
Na ×3 at 0.8156 0.4241 0.5066
Mn ×3 at 0.8145 0.8539 0.5021
Mn ×3 at 0.3151 0.8347 0.4939
V ×3 at 0.3210 0.3403 0.4998
V ×3 at 0.9619 0.6170 0.3341
F ×3 at 0.8887 0.3731 0.3916
F ×3 at 0.7650 0.3028 0.6193
F ×3 at 0.8170 0.6958 0.4057
F ×3 at 0.4165 0.8919 0.6026
F ×3 at 0.5947 0.8976 0.4443
F ×3 at 0.0337 0.7718 0.5422
F ×3 at 0.0163 0.8538 0.2740
F ×3 at 0.5711 0.7739 0.7150
F ×3 at 0.0558 0.1224 0.4600
F ×3 at 0.1993 0.5111 0.5238
F ×3 at 0.5937 0.5547 0.5404
F ×3 at 0.4460 0.1711 0.4771
F ×3 at 0.3632 0.4312 0.3983
F ×3 at 0.2740 0.2533 0.6044
Volume 141.7 Å³ per formula unit, formation energy -3276 kJ/mol

### NaMnZr2F11
Space group C2/m (No. 12), 30 atoms in the conventional cell
Cell: a = 9.173 Å, b = 6.794 Å, c = 7.785 Å, β = 116.06 °
Na ×2 at 0.5000 0.5000 0.5000
Zr ×4 at 0.5017 0.0000 0.7325
Mn ×2 at 0.0000 0.0000 0.0000
F ×8 at 0.5116 0.7095 0.8060
F ×2 at 0.5000 0.0000 0.0000
F ×4 at 0.5000 0.1691 0.5000
F ×4 at 0.2544 0.0000 0.1504
F ×4 at 0.2651 0.0000 0.6079
Volume 217.9 Å³ per formula unit, formation energy -5332 kJ/mol